## Relaxed crystal structure (calculated, machine-learned potential, ±0.03 eV per atom)

### BaCuTbBO5
Space group P4bm (No. 100), 18 atoms in the conventional cell
Cell: a = 5.442 Å, c = 7.349 Å
Ba ×2 at 0.5000 0.5000 0.0070; neighbours 12 O at 2.75–3.21 Å
Tb ×2 at 0.5000 0.5000 0.5167; neighbours 8 O at 2.40 Å
Cu ×2 at 0.0000 0.5000 0.7294; neighbours 5 O at 1.91–2.47 Å
B ×2 at 0.0000 0.5000 0.2537; neighbours 3 O at 1.38 Å
O ×4 at 0.6580 0.1580 0.3432; neighbours 1 B at 1.38 Å, 2 Tb at 2.41 Å, 2 Ba at 3.21 Å
O ×2 at 0.0000 0.5000 0.0654; neighbours 1 B at 1.38 Å, 1 Cu at 2.47 Å, 4 Ba at 2.75 Å
O ×4 at 0.7524 0.2524 0.7122; neighbours 2 Cu at 1.91–1.95 Å, 2 Tb at 2.40 Å, 2 Ba at 2.90 Å
Volume 108.8 Å³ per formula unit, formation energy -25.50 eV per formula unit
Same arrangement of atoms: BaCuLaBO5, BaCuGdBO5, BaCuSmBO5, BaCuNdBO5


## Crystal structures of BaTbF6 (±1.2 kcal/mol)

A) P-1, 115.5 Å³ per formula unit, relative energy 0.0 kcal/mol; a = 7.303 Å, b = 8.433 Å, c = 8.649 Å, α = 101.7 °, β = 96.7 °, γ = 114.6 °
   Ba: 10 F at 2.60–2.95 Å
   Tb: 8 F at 2.10–2.40 Å
   F: 1 to 2 Tb at 2.10–2.40 Å, 0 to 3 Ba at 2.60–2.95 Å

B) Cmme, 122.9 Å³ per formula unit, relative energy 2.1 kcal/mol; a = 7.747 Å, b = 11.610 Å, c = 5.464 Å
   Ba: 10 F at 2.61–2.94 Å
   Tb: 8 F at 2.09–2.27 Å
   F: 1 to 2 Tb at 2.09–2.27 Å, 1 to 2 Ba at 2.61–2.94 Å